Crystal structures (computed, ±0.9 kcal/mol per atom)

### TeN2
Space group Fm-3m (No. 225), 12 atoms in the conventional cell
Cell: a = 5.201 Å
Te ×4; neighbours 8 N at 2.25 Å
N ×8; neighbours 4 Te at 2.25 Å
Volume 35.2 Å³ per formula unit, formation energy 134 kcal/mol

### UTeN
Space group P4/nmm (No. 129), 6 atoms in the conventional cell
Cell: a = 3.841 Å, c = 8.417 Å
U ×2; neighbours 4 N at 2.25 Å, 5 Te at 3.21–4.04 Å
Te ×2; neighbours 5 U at 3.21–4.04 Å
N ×2; neighbours 4 U at 2.25 Å
Volume 62.1 Å³ per formula unit, formation energy -97 kcal/mol

### U2TeN2
Space group I4/mmm (No. 139), 10 atoms in the conventional cell
Cell: a = 3.917 Å, c = 12.449 Å
U ×4; neighbours 4 N at 2.26 Å, 4 Te at 3.41 Å
Te ×2; neighbours 8 U at 3.41 Å
N ×4; neighbours 4 U at 2.26 Å
Volume 95.5 Å³ per formula unit, formation energy -183 kcal/mol

### V4Te3N2
Space group P2_1/c (No. 14), 36 atoms in the conventional cell
Cell: a = 10.499 Å, b = 9.343 Å, c = 6.425 Å, β = 98.01 °
V ×4; neighbours 2 N at 2.02–2.05 Å, 3 V at 2.61–2.85 Å, 5 Te at 2.72–3.57 Å
V ×4; neighbours 2 N at 1.82–1.85 Å, 1 V at 2.62 Å, 4 Te at 2.72–3.56 Å
V ×4; neighbours 2 N at 1.88–1.94 Å, 2 V at 2.61 Å, 4 Te at 2.76–2.96 Å
V ×4; neighbours 2 N at 1.93–1.95 Å, 2 V at 2.56–2.85 Å, 4 Te at 2.66–2.93 Å
Te ×4; neighbours 5 V at 2.72–2.91 Å
Te ×4; neighbours 7 V at 2.85–3.56 Å
Te ×4; neighbours 5 V at 2.66–3.57 Å
N ×4; neighbours 4 V at 1.82–2.02 Å
N ×4; neighbours 4 V at 1.85–2.05 Å
Volume 156.0 Å³ per formula unit, formation energy -97 kcal/mol

### W4Te3N2
Space group Pnma (No. 62), 36 atoms in the conventional cell
Cell: a = 5.504 Å, b = 10.299 Å, c = 11.687 Å
Te ×4; neighbours 3 W at 2.68–2.87 Å, 2 Te at 3.19 Å
Te ×8; neighbours 6 W at 2.64–3.70 Å, 3 Te at 3.10–3.19 Å
W ×4; neighbours 2 N at 2.16 Å, 4 Te at 2.81–2.91 Å, 2 W at 2.85–2.88 Å
W ×4; neighbours 2 N at 2.04 Å, 3 Te at 2.85–2.87 Å, 2 W at 2.85–2.88 Å
W ×8; neighbours 2 N at 2.01–2.05 Å, 4 Te at 2.64–3.70 Å, 1 W at 2.73 Å
N ×8; neighbours 4 W at 2.01–2.16 Å
Volume 165.6 Å³ per formula unit, formation energy 51 kcal/mol

### Y4Te3N2
Space group Pnma (No. 62), 36 atoms in the conventional cell
Cell: a = 7.103 Å, b = 11.536 Å, c = 10.877 Å
Y ×4; neighbours 2 N at 2.24 Å, 4 Te at 3.13–3.20 Å
Y ×4; neighbours 2 N at 2.20 Å, 4 Te at 3.02–3.44 Å
Y ×8; neighbours 2 N at 2.21–2.23 Å, 5 Te at 3.14–3.65 Å
Te ×4; neighbours 6 Y at 3.02–3.65 Å
Te ×8; neighbours 6 Y at 3.13–3.48 Å
N ×8; neighbours 4 Y at 2.20–2.24 Å
Volume 222.8 Å³ per formula unit, formation energy -365 kcal/mol

Crystal structures (±6 kJ/mol per atom)

### Zr4Te3N2
Space group Pnma (No. 62), 36 atoms in the conventional cell
Cell: a = 7.165 Å, b = 10.334 Å, c = 10.039 Å
Zr ×4 at 0.5432 0.2500 0.8250
Zr ×4 at 0.6990 0.2500 0.4948
Zr ×8 at 0.6094 0.4280 0.1092
Te ×4 at 0.8951 0.2500 0.2103
Te ×8 at 0.6304 0.5748 0.3690
N ×8 at 0.5963 0.6155 0.0339
Volume 185.8 Å³ per formula unit, formation energy -1014 kJ/mol

---

### ThN
Space group Fm-3m (No. 225), 8 atoms in the conventional cell
Cell: a = 5.135 Å
Th ×4 at 0.0000 0.0000 0.0000
N ×4 at 0.5000 0.5000 0.5000
Volume 33.9 Å³ per formula unit
Same arrangement of atoms: CrTe, CuN, HfN, CrH

---

### ThN2
Space group Fm-3m (No. 225), 12 atoms in the conventional cell
Cell: a = 5.668 Å
Th ×4 at 0.0000 0.0000 0.0000
N ×8 at 0.7500 0.7500 0.2500
Volume 45.5 Å³ per formula unit, formation energy -146 kJ/mol
Same arrangement of atoms: NdO2, ErH2, YH2, SnO2

---

### YThN2
Space group P4/mmm (No. 123), 4 atoms in the conventional cell
Cell: a = 3.560 Å, c = 4.999 Å
Y ×1 at 0.0000 0.0000 0.0000
Th ×1 at 0.5000 0.5000 0.5000
N ×1 at 0.0000 0.0000 0.5000
N ×1 at 0.5000 0.5000 0.0000
Volume 63.4 Å³ per formula unit, formation energy -685 kJ/mol
Same arrangement of atoms: Ce2SeS, AgSnS2, CaGdS2, U2AsSe

---

### Ti3N
Space group Immm (No. 71), 8 atoms in the conventional cell
Cell: a = 3.040 Å, b = 4.087 Å, c = 8.888 Å
Ti ×4 at 0.0000 0.5000 0.6588
Ti ×2 at 0.5000 0.0000 0.5000
N ×2 at 0.5000 0.5000 0.5000
Volume 55.2 Å³ per formula unit, formation energy -371 kJ/mol

---

### Ti3N2
Space group Cmce (No. 64), 20 atoms in the conventional cell
Cell: a = 3.017 Å, b = 5.133 Å, c = 14.367 Å
Ti ×8 at 0.5000 0.8359 0.8345
Ti ×4 at 0.5000 0.5000 0.0000
N ×8 at 0.5000 0.1664 0.9143
Volume 55.6 Å³ per formula unit, formation energy -725 kJ/mol

---

### Ti8N5
Space group P-4m2 (No. 115), 13 atoms in the conventional cell
Cell: a = 4.176 Å, c = 8.567 Å
Ti ×2 at 0.0000 0.0000 0.2451
Ti ×2 at 0.5000 0.5000 0.7409
Ti ×2 at 0.0000 0.5000 0.5144
Ti ×2 at 0.5000 0.0000 0.0137
N ×1 at 0.5000 0.5000 0.5000
N ×1 at 0.0000 0.0000 0.0000
N ×2 at 0.5000 0.0000 0.2510
N ×1 at 0.0000 0.0000 0.5000
Volume 149.4 Å³ per formula unit, formation energy -1829 kJ/mol

---

### TiN
Space group Fm-3m (No. 225), 8 atoms in the conventional cell
Cell: a = 4.222 Å
Ti ×4 at 0.5000 0.0000 0.5000
N ×4 at 0.0000 0.0000 0.5000
Volume 18.8 Å³ per formula unit, formation energy -347 kJ/mol
Same arrangement of atoms: CuBr, YbS, PrO, CdO